# Crystal structures (calculated, machine-learned potential, ±0.05 eV per atom)

K4MgHo2Nb10O30
Space group P1 (No. 1), 47 atoms in the conventional cell
Cell: a = 3.931 Å, b = 12.504 Å, c = 12.504 Å, α = 89.10 °, β = 89.78 °, γ = 89.77 °
K ×1 at 0.5111 0.7331 0.2330; neighbours 8 O at 2.41–2.70 Å
K ×1 at 0.4755 0.3161 0.8211; neighbours 13 O at 2.70–3.35 Å
K ×1 at 0.5099 0.1872 0.3417; neighbours 12 O at 2.78–3.55 Å
K ×1 at 0.5096 0.8400 0.6854; neighbours 11 O at 2.80–3.52 Å
Ho ×1 at 0.5024 0.0140 0.9948; neighbours 10 O at 2.36–2.67 Å
Ho ×1 at 0.5026 0.4940 0.5141; neighbours 10 O at 2.37–2.67 Å
Mg ×1 at 0.0177 0.6416 0.1413; neighbours 4 O at 1.92–2.04 Å
Nb ×1 at 0.9153 0.4803 0.9806; neighbours 6 O at 1.79–2.14 Å
Nb ×1 at 0.0354 0.0052 0.5049; neighbours 6 O at 1.86–2.14 Å
Nb ×1 at 0.0019 0.2100 0.0848; neighbours 6 O at 1.85–2.13 Å
Nb ×1 at 0.0111 0.7857 0.9371; neighbours 6 O at 1.95–2.04 Å
Nb ×1 at 0.9986 0.0760 0.7933; neighbours 6 O at 1.91–2.13 Å
Nb ×1 at 0.0059 0.7165 0.4367; neighbours 6 O at 1.83–2.26 Å
Nb ×1 at 0.0057 0.9367 0.2167; neighbours 6 O at 1.83–2.27 Å
Nb ×1 at 0.9983 0.2915 0.5791; neighbours 6 O at 1.91–2.18 Å
Nb ×1 at 0.0024 0.5837 0.7102; neighbours 6 O at 1.86–2.12 Å
Nb ×1 at 0.0137 0.4376 0.2863; neighbours 6 O at 1.94–2.05 Å
O ×1 at 0.5013 0.1801 0.0895; neighbours 2 Nb at 2.00 Å, 1 Ho at 2.41 Å, 1 K at 3.16 Å
O ×1 at 0.5013 0.8096 0.9376; neighbours 2 Nb at 1.95–2.02 Å, 1 Ho at 2.67 Å, 1 K at 3.17 Å
O ×1 at 0.5007 0.0673 0.8077; neighbours 2 Nb at 1.97–1.98 Å, 1 Ho at 2.42 Å, 2 K at 3.12–3.25 Å
O ×1 at 0.5060 0.6850 0.4339; neighbours 2 Nb at 2.00 Å, 1 K at 2.57 Å, 1 Ho at 2.58 Å
O ×1 at 0.5058 0.9342 0.1844; neighbours 2 Nb at 2.01 Å, 1 Ho at 2.56 Å, 1 K at 2.58 Å
O ×1 at 0.5007 0.3089 0.5632; neighbours 2 Nb at 1.98–2.00 Å, 1 Ho at 2.39 Å, 2 K at 3.18–3.23 Å
O ×1 at 0.5016 0.5892 0.6806; neighbours 2 Nb at 2.00 Å, 1 Ho at 2.41 Å, 1 K at 3.14 Å
O ×1 at 0.5014 0.4377 0.3089; neighbours 2 Nb at 1.94–2.03 Å, 1 Ho at 2.67 Å, 1 K at 3.15 Å
O ×1 at 0.9956 0.2117 0.7104; neighbours 2 Nb at 1.91–1.97 Å, 2 K at 2.70–2.79 Å
O ×1 at 0.0071 0.8124 0.3120; neighbours 2 Nb at 1.94 Å, 2 K at 2.41 Å
O ×1 at 0.0061 0.7165 0.7913; neighbours 2 Nb at 1.96–2.03 Å, 2 K at 2.81–2.83 Å
O ×1 at 0.0065 0.2911 0.2168; neighbours 2 Nb at 1.95–2.04 Å, 2 K at 2.81–2.83 Å
O ×1 at 0.4607 0.4765 0.9767; neighbours 2 Nb at 1.79–2.14 Å, 1 K at 2.82 Å
O ×1 at 0.5052 0.9933 0.4926; neighbours 2 Nb at 1.86–2.10 Å, 2 K at 3.05 Å
O ×1 at 0.0028 0.0426 0.0960; neighbours 2 Nb at 1.99–2.10 Å, 2 Ho at 2.36 Å
O ×1 at 0.9977 0.9397 0.8972; neighbours 2 Nb at 1.98–2.13 Å, 2 Ho at 2.48–2.52 Å, 1 K at 3.52 Å
O ×1 at 0.0039 0.1421 0.9295; neighbours 2 Nb at 1.91–2.13 Å, 2 Ho at 2.65 Å, 2 K at 3.15–3.28 Å
O ×1 at 0.0116 0.6005 0.2997; neighbours 1 Mg at 2.04 Å, 2 Nb at 2.05–2.26 Å, 2 K at 2.69 Å
O ×1 at 0.0112 0.7998 0.0998; neighbours 1 Mg at 2.04 Å, 2 Nb at 2.04–2.27 Å, 2 K at 2.70 Å
O ×1 at 0.0042 0.4295 0.6419; neighbours 2 Nb at 1.91–2.12 Å, 2 Ho at 2.64 Å, 2 K at 3.22–3.35 Å
O ×1 at 0.0031 0.5968 0.5430; neighbours 2 Nb at 1.99–2.09 Å, 2 Ho at 2.37 Å
O ×1 at 0.9972 0.3989 0.4396; neighbours 2 Nb at 1.97–2.18 Å, 2 Ho at 2.46–2.51 Å, 2 K at 3.51–3.55 Å
O ×1 at 0.9866 0.3269 0.9918; neighbours 2 Nb at 1.85–1.94 Å, 2 K at 2.87–2.94 Å
O ×1 at 0.9763 0.6359 0.9882; neighbours 1 Mg at 1.93 Å, 2 Nb at 1.96 Å
O ×1 at 0.0073 0.9972 0.6574; neighbours 2 Nb at 1.91–1.98 Å, 2 K at 2.80 Å
O ×1 at 0.0054 0.8349 0.5212; neighbours 2 Nb at 1.83–2.14 Å, 2 K at 2.83–2.86 Å
O ×1 at 0.0051 0.0220 0.3344; neighbours 2 Nb at 1.83–2.14 Å, 2 K at 2.84–2.87 Å
O ×1 at 0.0074 0.1577 0.4970; neighbours 2 Nb at 1.91–1.98 Å, 2 K at 2.78 Å
O ×1 at 0.9874 0.4908 0.8272; neighbours 2 Nb at 1.86–1.94 Å, 2 K at 2.90–2.98 Å
O ×1 at 0.9757 0.4886 0.1359; neighbours 1 Mg at 1.92 Å, 2 Nb at 1.96–1.98 Å
Volume 614.5 Å³ per formula unit, formation energy -133.53 eV per formula unit

ErCoIn5
Space group P4/mmm (No. 123), 7 atoms in the conventional cell
Cell: a = 4.496 Å, c = 7.355 Å
Er ×1 at 0.5000 0.5000 0.0000; neighbours 12 In at 3.17 Å, 2 Co at 3.68 Å, 4 Er at 4.50 Å
In ×1 at 0.0000 0.0000 0.0000; neighbours 8 In at 3.17 Å, 4 Er at 3.18 Å
In ×4 at 0.0000 0.5000 0.6956; neighbours 2 Co at 2.67 Å, 7 In at 2.88–3.18 Å, 2 Er at 3.17 Å
Co ×1 at 0.5000 0.5000 0.5000; neighbours 8 In at 2.67 Å, 2 Er at 3.68 Å
Volume 148.7 Å³ per formula unit, formation energy -2.50 eV per formula unit
Same arrangement of atoms: LaRhIn5, DyRhIn5, SmRhIn5, ScCoGa5

Re
Space group P6_3/mmc (No. 194), 2 atoms in the conventional cell
Cell: a = 2.759 Å, c = 4.444 Å
Re ×2 at 0.3333 0.6667 0.2500; neighbours 12 Re at 2.73–2.76 Å
Volume 14.6 Å³ per formula unit, formation energy 0.00 eV per formula unit
Same arrangement of atoms: Co, Pb, Hf, Er

* * *

# Crystal structures (±5 kJ/mol per atom)

ZnN6
Space group P3_221 (No. 154), 42 atoms in the conventional cell
Cell: a = 5.948 Å, c = 19.011 Å
Zn ×6 at 0.8338 0.6529 0.6418; neighbours 4 N at 1.99–2.02 Å
N ×6 at 0.5619 0.5403 0.7163; neighbours 1 N at 1.22 Å, 2 Zn at 2.00–2.02 Å
N ×6 at 0.6228 0.6379 0.7748; neighbours 2 N at 1.14–1.22 Å
N ×6 at 0.6778 0.7272 0.8295; neighbours 1 N at 1.14 Å
N ×3 at 0.1337 0.0000 0.6667; neighbours 1 N at 1.23 Å, 2 Zn at 2.00 Å
N ×3 at 0.3402 0.0000 0.6667; neighbours 2 N at 1.13–1.23 Å
N ×3 at 0.5309 0.0000 0.6667; neighbours 1 N at 1.13 Å
N ×6 at 0.5959 0.5938 0.5614; neighbours 1 N at 1.17 Å, 1 Zn at 1.99 Å
N ×3 at 0.6024 0.6024 0.5000; neighbours 2 N at 1.17 Å
Volume 97.1 Å³ per formula unit, formation energy 378 kJ/mol

HfZrCN
Space group R3m (No. 160), 12 atoms in the conventional cell
Cell: a = 3.253 Å, c = 15.955 Å
Hf ×3 at 0.0000 0.0000 0.0010; neighbours 3 C at 2.28 Å, 3 N at 2.30 Å
Zr ×3 at 0.3333 0.6667 0.1656; neighbours 3 C at 2.30 Å, 3 N at 2.32 Å
C ×3 at 0.6667 0.3333 0.0821; neighbours 3 Hf at 2.28 Å, 3 Zr at 2.30 Å
N ×3 at 0.0000 0.0000 0.2513; neighbours 3 Hf at 2.30 Å, 3 Zr at 2.32 Å
Volume 48.7 Å³ per formula unit, formation energy -592 kJ/mol